# Relaxed crystal structure (calculated, ±0.05 eV/atom)

NbCo4Al
Space group P-3m1 (No. 164), 12 atoms in the conventional cell
Cell: a = 4.731 Å, c = 7.642 Å
Nb ×2 at 0.3333 0.6667 0.9196; neighbours 12 Co at 2.71–2.87 Å, 1 Al at 2.80 Å, 3 Nb at 3.00 Å
Al ×2 at 0.6667 0.3333 0.4463; neighbours 12 Co at 2.66–2.79 Å, 1 Nb at 2.80 Å, 3 Al at 2.85 Å
Co ×1 at 0.0000 0.0000 0.5000; neighbours 6 Co at 2.35 Å, 6 Al at 2.76 Å
Co ×1 at 0.0000 0.0000 0.0000; neighbours 6 Co at 2.38 Å, 6 Nb at 2.80 Å
Co ×6 at 0.6594 0.8297 0.2520; neighbours 6 Co at 2.31–2.42 Å, 3 Al at 2.66–2.79 Å, 3 Nb at 2.71–2.87 Å
Volume 74.1 Å³ per formula unit, formation energy -0.190 eV/atom